# Relaxed crystal structures (calculated, ±0.03 eV/atom)

Rb2As2Se6O
Space group P-1 (No. 2), 22 atoms in the conventional cell
Cell: a = 5.533 Å, b = 11.461 Å, c = 11.489 Å, α = 117.86 °, β = 93.98 °, γ = 101.29 °
Rb ×2 at 0.4587 0.8447 0.5300
Rb ×2 at 0.5227 0.1401 0.9351
As ×2 at 0.8107 0.6170 0.2025
As ×2 at 0.2145 0.3548 0.2950
Se ×2 at 0.2356 0.6079 0.1717
Se ×2 at 0.6560 0.3708 0.3212
Se ×2 at 0.8237 0.6073 0.4078
Se ×2 at 0.1498 0.3708 0.0920
Se ×2 at 0.9188 0.8634 0.3178
Se ×2 at 0.1170 0.1186 0.1738
O ×2 at 0.3736 0.0995 0.6760
Volume 310.4 Å³ per formula unit, formation energy -0.586 eV/atom

Rb12Sn2As6O
Space group P-3m1 (No. 164), 21 atoms in the conventional cell
Cell: a = 11.685 Å, c = 5.953 Å
Rb ×6 at 0.1161 0.8839 0.7700
Rb ×6 at 0.4568 0.5432 0.7492
Sn ×2 at 0.3333 0.6667 0.2535
As ×6 at 0.7914 0.2086 0.7432
O ×1 at 0.0000 0.0000 0.0000
Volume 703.9 Å³ per formula unit, formation energy -0.612 eV/atom

RbTiAsO5
Space group Pna2_1 (No. 33), 64 atoms in the conventional cell
Cell: a = 13.205 Å, b = 6.645 Å, c = 10.765 Å
Rb ×4 at 0.8913 0.1924 0.4084
Rb ×4 at 0.6185 0.2810 0.1560
Ti ×4 at 0.6261 0.0052 0.4778
Ti ×4 at 0.7480 0.2708 0.7279
As ×4 at 0.8197 0.0055 0.9659
As ×4 at 0.0008 0.6707 0.2203
O ×4 at 0.7421 0.9599 0.0863
O ×4 at 0.7409 0.0440 0.8441
O ×4 at 0.8935 0.2045 0.9962
O ×4 at 0.8901 0.8035 0.9304
O ×4 at 0.4004 0.6756 0.2400
O ×4 at 0.2177 0.4442 0.5877
O ×4 at 0.7188 0.9537 0.3375
O ×4 at 0.9874 0.4926 0.8358
O ×4 at 0.0093 0.4612 0.5868
O ×4 at 0.8945 0.1876 0.6993
Volume 118.1 Å³ per formula unit, formation energy -2.412 eV/atom

RbZr2As3O12
Space group R-3c (No. 167), 108 atoms in the conventional cell
Cell: a = 9.002 Å, c = 24.986 Å
Rb ×6 at 0.0000 0.0000 0.5000
Zr ×12 at 0.0000 0.0000 0.6491
As ×18 at 0.6152 0.9486 0.4167
O ×36 at 0.4861 0.8757 0.3635
O ×36 at 0.1942 0.0294 0.5981
Volume 292.3 Å³ per formula unit, formation energy -2.393 eV/atom

---

# Relaxed crystal structures (±0.7 kcal/mol per atom)

### RhAsO4
Space group I4_1md (No. 109), 24 atoms in the conventional cell
Cell: a = 6.298 Å, c = 5.910 Å
As ×4 at 0.0000 0.0000 0.2442; neighbours 6 O at 1.78–1.95 Å
Rh ×4 at 0.5000 0.5000 0.2566; neighbours 6 O at 1.95–2.03 Å
O ×8 at 0.6905 0.0000 0.2300; neighbours 2 As at 1.84–1.95 Å, 1 Rh at 2.03 Å
O ×8 at 0.6877 0.0000 0.7696; neighbours 1 As at 1.78 Å, 2 Rh at 1.95–1.97 Å
Volume 58.6 Å³ per formula unit, formation energy -164 kcal/mol

### RhAsO4
Space group Cmmm (No. 65), 12 atoms in the conventional cell
Cell: a = 6.179 Å, b = 6.367 Å, c = 2.957 Å
As ×2 at 0.5000 0.0000 0.5000; neighbours 6 O at 1.77–1.88 Å
Rh ×2 at 0.0000 0.0000 0.0000; neighbours 6 O at 1.98–2.01 Å
O ×4 at 0.0000 0.3164 0.0000; neighbours 2 As at 1.88 Å, 1 Rh at 2.01 Å
O ×4 at 0.7869 0.0000 0.5000; neighbours 1 As at 1.77 Å, 2 Rh at 1.98 Å
Volume 58.2 Å³ per formula unit, formation energy -160 kcal/mol